Relaxed crystal structures (calculated, ±5 kJ/mol per atom)

### BaCO3
Space group R-3c (No. 167), 30 atoms in the conventional cell
Cell: a = 5.378 Å, c = 20.068 Å
Ba ×6 at 0.6667 0.3333 0.8333; neighbours 6 O at 2.68 Å
C ×6 at 0.3333 0.6667 0.9167; neighbours 3 O at 1.29 Å
O ×18 at 0.3333 0.4274 0.9167; neighbours 1 C at 1.29 Å, 2 Ba at 2.68 Å
Volume 83.8 Å³ per formula unit, formation energy -1190 kJ/mol

### CaAgCd2
Space group Amm2 (No. 38), 8 atoms in the conventional cell
Cell: a = 4.506 Å, b = 3.494 Å, c = 11.850 Å
Ca ×2 at 0.0000 0.0000 0.7943; neighbours 4 Ag at 3.09 Å, 7 Cd at 3.11–3.43 Å, 2 Ca at 3.49 Å
Cd ×2 at 0.0000 0.5000 0.5571; neighbours 2 Ag at 2.78 Å, 6 Cd at 3.10–3.49 Å, 3 Ca at 3.11–3.31 Å
Cd ×2 at 0.5000 0.0000 0.4549; neighbours 3 Ag at 3.09–3.33 Å, 6 Cd at 3.10–3.49 Å, 4 Ca at 3.43 Å
Ag ×2 at 0.5000 0.5000 0.6939; neighbours 5 Cd at 2.78–3.33 Å, 4 Ca at 3.09 Å, 2 Ag at 3.49 Å
Volume 93.3 Å³ per formula unit, formation energy -54 kJ/mol